## Crystal structures (calculated, machine-learned potential, ±0.05 eV per atom)

### LaHB5O10
Space group P2_1/c (No. 14), 68 atoms in the conventional cell
Cell: a = 6.454 Å, b = 10.373 Å, c = 11.045 Å, β = 113.56 °
La ×4 at 0.2281 0.3663 0.3685
B ×4 at 0.5634 0.8319 0.3422
B ×4 at 0.2573 0.8677 0.1042
B ×4 at 0.0028 0.2733 0.0752
B ×4 at 0.6977 0.5090 0.2080
B ×4 at 0.3105 0.6678 0.3879
H ×4 at 0.2826 0.6080 0.2042
O ×4 at 0.0568 0.7812 0.0464
O ×4 at 0.7825 0.6104 0.1574
O ×4 at 0.2641 0.5754 0.2808
O ×4 at 0.4494 0.8025 0.2002
O ×4 at 0.1717 0.9726 0.1651
O ×4 at 0.4965 0.9577 0.3725
O ×4 at 0.1252 0.7625 0.3522
O ×4 at 0.3201 0.9161 0.9990
O ×4 at 0.5291 0.7308 0.4237
O ×4 at 0.1958 0.3417 0.1352
Volume 169.4 Å³ per formula unit, formation energy -45.12 eV per formula unit

---

### LiBH4
Space group P6_3mc (No. 186), 12 atoms in the conventional cell
Cell: a = 4.164 Å, c = 7.186 Å
Li ×2 at 0.3333 0.6667 0.1123
B ×2 at 0.3333 0.6667 0.5360
H ×2 at 0.3333 0.6667 0.3677
H ×6 at 0.1750 0.3500 0.5930
Volume 53.9 Å³ per formula unit, formation energy -1.99 eV per formula unit

---

### LiB3H3
Space group Fm-3m (No. 225), 56 atoms in the conventional cell
Cell: a = 7.827 Å
Li ×8 at 0.7500 0.7500 0.2500
B ×24 at 0.6558 0.5000 0.0000
H ×24 at 0.8068 0.5000 0.0000
Volume 59.9 Å³ per formula unit, formation energy -1.40 eV per formula unit